Crystal structures (calculated, from a machine-learned potential, ±1.2 kcal/mol per atom)

LiPdN
Space group P4/mmm (No. 123), 3 atoms in the conventional cell
Cell: a = 3.007 Å, c = 3.785 Å
Li ×1 at 0.0000 0.0000 0.5000; neighbours 4 N at 2.13 Å
Pd ×1 at 0.5000 0.5000 0.0000; neighbours 2 N at 1.89 Å
N ×1 at 0.5000 0.5000 0.5000; neighbours 2 Pd at 1.89 Å, 4 Li at 2.13 Å
Volume 34.2 Å³ per formula unit, formation energy 9 kcal/mol

LiReN2
Space group P2_1 (No. 4), 16 atoms in the conventional cell
Cell: a = 5.347 Å, b = 5.542 Å, c = 6.587 Å, β = 94.56 °
Li ×2 at 0.4071 0.9999 0.1159; neighbours 4 N at 2.01–2.20 Å
Li ×2 at 0.0814 0.4846 0.6323; neighbours 4 N at 2.15–2.22 Å
Re ×2 at 0.4769 0.9840 0.6323; neighbours 4 N at 1.82–2.04 Å, 1 Re at 2.62 Å
Re ×2 at 0.0852 0.4724 0.1600; neighbours 4 N at 1.81–2.01 Å, 1 Re at 2.62 Å
N ×2 at 0.4138 0.6293 0.1174; neighbours 2 Re at 1.89–2.00 Å, 2 Li at 2.01–2.05 Å
N ×2 at 0.1142 0.0883 0.6521; neighbours 2 Re at 1.81–2.04 Å, 2 Li at 2.15–2.21 Å
N ×2 at 0.4578 0.6429 0.5991; neighbours 2 Re at 1.82–1.91 Å, 2 Li at 2.11–2.22 Å
N ×2 at 0.0289 0.1587 0.0925; neighbours 2 Re at 1.81–2.01 Å, 2 Li at 2.18–2.20 Å
Volume 48.6 Å³ per formula unit, formation energy -6 kcal/mol

LiReN2
Space group I-42d (No. 122), 16 atoms in the conventional cell
Cell: a = 4.593 Å, c = 9.239 Å
Li ×4 at 0.0000 0.5000 0.7500; neighbours 4 N at 2.11 Å
Re ×4 at 0.5000 0.0000 0.7500; neighbours 4 N at 1.89 Å
N ×8 at 0.7076 0.2500 0.6250; neighbours 2 Re at 1.89 Å, 2 Li at 2.11 Å
Volume 48.7 Å³ per formula unit, formation energy -4 kcal/mol
Same arrangement of atoms: ZnSiP2, LiRuN2, AlFeN2, TlCuSe2

Li3ReN2
Space group C2/c (No. 15), 48 atoms in the conventional cell
Cell: a = 9.869 Å, b = 10.242 Å, c = 7.232 Å, β = 131.26 °
Li ×8 at 0.9155 0.9195 0.0215; neighbours 4 N at 2.09–2.25 Å
Li ×4 at 0.0000 0.1586 0.2500; neighbours 4 N at 2.14 Å
Li ×4 at 0.0000 0.6601 0.2500; neighbours 2 N at 1.95 Å
Li ×8 at 0.7458 0.8418 0.2449; neighbours 3 N at 1.95–2.24 Å
Re ×8 at 0.0942 0.4136 0.4790; neighbours 2 N at 1.82 Å, 2 Re at 2.51–2.73 Å
N ×8 at 0.0330 0.2605 0.5371; neighbours 1 Re at 1.83 Å, 5 Li at 1.95–2.24 Å
N ×8 at 0.3158 0.4897 0.6702; neighbours 1 Re at 1.82 Å, 5 Li at 2.06–2.25 Å
Volume 68.7 Å³ per formula unit, formation energy -57 kcal/mol

LiRe3N6
Space group Pc (No. 7), 20 atoms in the conventional cell
Cell: a = 4.764 Å, b = 5.061 Å, c = 9.624 Å, β = 116.81 °
Li ×2 at 0.4941 0.2284 0.4817; neighbours 5 N at 2.00–2.29 Å
Re ×2 at 0.7987 0.2736 0.2504; neighbours 6 N at 1.96–2.08 Å, 1 Re at 2.81 Å
Re ×2 at 0.1782 0.2514 0.7466; neighbours 6 N at 1.88–2.08 Å
Re ×2 at 0.1428 0.2559 0.0671; neighbours 6 N at 1.95–2.19 Å, 1 Re at 2.81 Å
N ×2 at 0.8563 0.4905 0.5876; neighbours 3 Re at 1.95–2.08 Å, 1 Li at 2.05 Å
N ×2 at 0.0915 0.9808 0.3960; neighbours 3 Re at 1.96–2.08 Å, 1 Li at 2.12 Å
N ×2 at 0.1556 0.5066 0.3980; neighbours 3 Re at 1.94–2.05 Å, 1 Li at 2.01 Å
N ×2 at 0.8490 0.9807 0.6015; neighbours 3 Re at 1.98–2.08 Å, 1 Li at 2.00 Å
N ×2 at 0.4818 0.5459 0.2203; neighbours 3 Re at 1.88–2.19 Å
N ×2 at 0.4522 0.9337 0.7505; neighbours 3 Re at 1.96–2.06 Å, 1 Li at 2.29 Å
Volume 103.5 Å³ per formula unit, formation energy 70 kcal/mol

LiReN2
Space group Pbca (No. 61), 64 atoms in the conventional cell
Cell: a = 5.683 Å, b = 10.426 Å, c = 13.205 Å
Li ×8 at 0.0998 0.5310 0.9241; neighbours 4 N at 1.95–2.04 Å
Li ×8 at 0.2782 0.7583 0.8114; neighbours 4 N at 2.15–2.31 Å
Re ×8 at 0.6017 0.4927 0.8188; neighbours 4 N at 1.85–2.06 Å, 1 Re at 2.62 Å
Re ×8 at 0.7990 0.7851 0.9217; neighbours 4 N at 1.81–2.04 Å, 1 Re at 2.62 Å
N ×8 at 0.0850 0.7220 0.9549; neighbours 2 Re at 1.81–2.04 Å, 2 Li at 2.04–2.22 Å
N ×8 at 0.7377 0.9713 0.9408; neighbours 2 Re at 1.87–1.99 Å, 2 Li at 1.95–2.03 Å
N ×8 at 0.6312 0.6888 0.8340; neighbours 2 Re at 1.81–2.06 Å, 2 Li at 2.15–2.22 Å
N ×8 at 0.7191 0.9775 0.6998; neighbours 2 Re at 1.85–1.88 Å, 2 Li at 2.01–2.31 Å
Volume 48.9 Å³ per formula unit, formation energy -7 kcal/mol